Crystal structure (calculated, from a machine-learned potential, ±0.05 eV/atom)

RbNa2V5H10O19
Space group P-1 (No. 2), 74 atoms in the conventional cell
Cell: a = 8.500 Å, b = 10.196 Å, c = 10.902 Å, α = 69.12 °, β = 86.73 °, γ = 67.15 °
Rb ×2 at 0.7170 0.1742 0.0744; neighbours 10 O at 2.81–3.74 Å
Na ×2 at 0.9326 0.6664 0.8692; neighbours 6 O at 2.30–2.40 Å
Na ×2 at 0.8205 0.7421 0.5606; neighbours 5 O at 2.38–2.86 Å
V ×2 at 0.8294 0.2092 0.7190; neighbours 6 O at 1.60–2.28 Å
V ×2 at 0.6194 0.2141 0.4942; neighbours 6 O at 1.61–2.26 Å
V ×2 at 0.4722 0.1992 0.7640; neighbours 6 O at 1.59–2.37 Å
V ×2 at 0.6908 0.5017 0.4779; neighbours 6 O at 1.68–2.13 Å
V ×2 at 0.4677 0.5109 0.2530; neighbours 6 O at 1.63–2.20 Å
H ×2 at 0.5816 0.7696 0.7406; neighbours 1 O at 0.96 Å
H ×2 at 0.9255 0.8102 0.0651; neighbours 1 O at 0.96 Å
H ×2 at 0.2839 0.4815 0.0447; neighbours 1 O at 0.97 Å
H ×2 at 0.1143 0.7621 0.6457; neighbours 1 O at 0.97 Å
H ×2 at 0.6032 0.9223 0.6988; neighbours 1 O at 0.97 Å
H ×2 at 0.8955 0.4554 0.7617; neighbours 1 O at 0.97 Å
H ×2 at 0.0720 0.4532 0.7173; neighbours 1 O at 0.97 Å
H ×2 at 0.8426 0.9231 0.9266; neighbours 1 O at 0.97 Å
H ×2 at 0.2777 0.4363 0.9269; neighbours 1 O at 0.98 Å
H ×2 at 0.9690 0.9206 0.6324; neighbours 1 O at 0.97 Å
O ×2 at 0.8227 0.1302 0.5903; neighbours 2 V at 1.80–1.86 Å
O ×2 at 0.9369 0.8263 0.9731; neighbours 2 H at 0.96 Å, 1 Na at 2.30 Å, 1 Rb at 2.96 Å
O ×2 at 0.5107 0.1261 0.6294; neighbours 2 V at 1.83 Å
O ×2 at 0.9992 0.8112 0.6671; neighbours 2 H at 0.97 Å, 2 Na at 2.35–2.40 Å
O ×2 at 0.5537 0.6480 0.1639; neighbours 2 V at 1.78–1.92 Å, 1 Rb at 3.07 Å
O ×2 at 0.7362 0.6360 0.3523; neighbours 2 V at 1.71–2.00 Å
O ×2 at 0.6099 0.6193 0.5863; neighbours 3 V at 1.89–2.04 Å, 1 Na at 2.51 Å
O ×2 at 0.5690 0.3740 0.6050; neighbours 6 V at 2.07–2.37 Å
O ×2 at 0.3916 0.0925 0.8676; neighbours 1 V at 1.59 Å, 1 Rb at 3.05 Å
O ×2 at 0.9669 0.5141 0.7444; neighbours 2 H at 0.97 Å, 2 Na at 2.34–2.38 Å
O ×2 at 0.2035 0.4865 0.9824; neighbours 2 H at 0.97 Å, 2 Na at 2.37–2.40 Å, 1 Rb at 3.61 Å
O ×2 at 0.4932 0.4079 0.1631; neighbours 1 V at 1.63 Å, 1 Rb at 2.85 Å
O ×2 at 0.2434 0.6415 0.2055; neighbours 2 V at 1.82–1.86 Å, 1 Rb at 3.04 Å
O ×2 at 0.6542 0.1150 0.4016; neighbours 1 V at 1.61 Å, 1 Rb at 3.44 Å
O ×2 at 0.6773 0.3848 0.3760; neighbours 3 V at 1.93–1.98 Å
O ×2 at 0.8781 0.3721 0.5642; neighbours 2 V at 1.68–2.06 Å, 1 Na at 2.86 Å
O ×2 at 0.7027 0.1113 0.8222; neighbours 2 V at 1.82–1.85 Å, 1 Rb at 3.06 Å
O ×2 at 0.6665 0.8118 0.7356; neighbours 2 H at 0.96 Å, 2 Na at 2.38–2.41 Å, 1 Rb at 3.74 Å
O ×2 at 0.0223 0.1106 0.7867; neighbours 1 V at 1.60 Å, 1 Rb at 2.81 Å
Volume 404.9 Å³ per formula unit, formation energy -1.877 eV/atom


Crystal structures (±5 kJ/mol per atom)

Na2H4S3O12
Space group Pna2_1 (No. 33), 84 atoms in the conventional cell
Cell: a = 9.871 Å, b = 6.916 Å, c = 13.836 Å
Na ×4 at 0.6531 0.3885 0.5019; neighbours 6 O at 2.28–2.62 Å
Na ×4 at 0.8682 0.7389 0.3598; neighbours 7 O at 2.28–2.88 Å
H ×4 at 0.7524 0.5482 0.1792; neighbours 1 O at 1.00 Å
H ×4 at 0.4298 0.9238 0.5545; neighbours 1 O at 1.00 Å
H ×4 at 0.5460 0.0834 0.2709; neighbours 1 O at 1.01 Å
H ×4 at 0.3185 0.3154 0.2034; neighbours 1 O at 1.00 Å
S ×4 at 0.6000 0.7692 0.1741; neighbours 4 O at 1.43–1.56 Å
S ×4 at 0.6381 0.8713 0.5237; neighbours 4 O at 1.44–1.56 Å
S ×4 at 0.4184 0.2922 0.3375; neighbours 4 O at 1.43–1.54 Å
O ×4 at 0.5129 0.6342 0.1261; neighbours 1 S at 1.43 Å, 1 Na at 2.38 Å
O ×4 at 0.5375 0.8634 0.2576; neighbours 1 S at 1.46 Å, 1 Na at 2.30 Å
O ×4 at 0.6613 0.9121 0.1099; neighbours 1 S at 1.46 Å, 1 Na at 2.37 Å
O ×4 at 0.7193 0.6550 0.2214; neighbours 1 H at 1.00 Å, 1 S at 1.56 Å, 1 Na at 2.48 Å
O ×4 at 0.6971 0.7145 0.4694; neighbours 1 S at 1.44 Å, 2 Na at 2.28–2.34 Å
O ×4 at 0.6764 0.8644 0.6264; neighbours 1 S at 1.47 Å
O ×4 at 0.6595 0.0604 0.4835; neighbours 1 S at 1.44 Å, 1 Na at 2.28 Å
O ×4 at 0.4834 0.8245 0.5191; neighbours 1 H at 1.00 Å, 1 S at 1.56 Å, 1 Na at 2.52 Å
O ×4 at 0.3496 0.1260 0.3748; neighbours 1 S at 1.43 Å, 2 Na at 2.54–2.62 Å
O ×4 at 0.4578 0.4412 0.4032; neighbours 1 S at 1.43 Å, 2 Na at 2.39–2.46 Å
O ×4 at 0.5444 0.2282 0.2817; neighbours 1 H at 1.01 Å, 1 S at 1.53 Å
O ×4 at 0.3303 0.3974 0.2622; neighbours 1 H at 1.00 Å, 1 S at 1.54 Å, 1 Na at 2.88 Å
Volume 236.1 Å³ per formula unit, formation energy -3200 kJ/mol

---

NaH5SO4
Space group P2_1/c (No. 14), 88 atoms in the conventional cell
Cell: a = 5.887 Å, b = 21.377 Å, c = 7.449 Å, β = 103.65 °
Na ×4 at 0.2264 0.6592 0.0787; neighbours 6 O at 2.36–2.41 Å
Na ×4 at 0.7566 0.5916 0.2155; neighbours 5 O at 2.31–2.39 Å, 1 S at 3.29 Å
H ×4 at 0.9789 0.7764 0.1301; neighbours 1 O at 0.97 Å
H ×4 at 0.2427 0.7880 0.1876; neighbours 1 O at 0.97 Å
H ×4 at 0.6379 0.7268 0.2427; neighbours 1 O at 0.97 Å
H ×4 at 0.6117 0.6888 0.4120; neighbours 1 O at 0.97 Å
H ×4 at 0.1129 0.6698 0.4319; neighbours 1 O at 0.97 Å
H ×4 at 0.2558 0.6100 0.4232; neighbours 1 O at 0.97 Å
H ×4 at 0.3515 0.5179 0.1859; neighbours 1 O at 0.97 Å
H ×4 at 0.2916 0.5393 0.9827; neighbours 1 O at 0.97 Å
H ×4 at 0.2565 0.9633 0.1859; neighbours 1 O at 0.97 Å
H ×4 at 0.9979 0.9655 0.2009; neighbours 1 O at 0.97 Å
S ×4 at 0.6048 0.9326 0.1069; neighbours 1 S at 2.02 Å, 1 Na at 3.29 Å
S ×4 at 0.6483 0.8577 0.2776; neighbours 3 O at 1.46–1.48 Å, 1 S at 2.02 Å
O ×4 at 0.8400 0.8707 0.4372; neighbours 1 S at 1.46 Å, 2 Na at 2.36–2.38 Å
O ×4 at 0.4296 0.8457 0.3334; neighbours 1 S at 1.47 Å, 1 Na at 2.41 Å
O ×4 at 0.7029 0.8037 0.1708; neighbours 1 S at 1.48 Å
O ×4 at 0.1240 0.7661 0.0959; neighbours 2 H at 0.97 Å, 1 Na at 2.38 Å
O ×4 at 0.5921 0.6859 0.2793; neighbours 2 H at 0.97 Å, 2 Na at 2.33–2.38 Å
O ×4 at 0.1174 0.6323 0.3582; neighbours 2 H at 0.97 Å, 2 Na at 2.31–2.39 Å
O ×4 at 0.3664 0.5531 0.1074; neighbours 2 H at 0.97 Å, 2 Na at 2.39 Å
O ×4 at 0.1505 0.9844 0.2480; neighbours 2 H at 0.97 Å, 1 Na at 2.36 Å
Volume 113.9 Å³ per formula unit, formation energy -1377 kJ/mol

---

Na2H18SO9
Space group P4_322 (No. 95), 120 atoms in the conventional cell
Cell: a = 9.258 Å, c = 12.628 Å
Na ×4 at 0.1912 0.0000 0.7500; neighbours 6 O at 2.37–2.44 Å
Na ×4 at 0.5000 0.3560 0.0000; neighbours 6 O at 2.36–2.51 Å
H ×8 at 0.9065 0.0004 0.6619; neighbours 1 O at 0.98 Å
H ×8 at 0.6147 0.2959 0.2104; neighbours 1 O at 0.98 Å
H ×8 at 0.4646 0.2226 0.2149; neighbours 1 O at 0.97 Å
H ×8 at 0.4749 0.0299 0.6569; neighbours 1 O at 0.98 Å
H ×8 at 0.3696 0.9513 0.5785; neighbours 1 O at 0.98 Å
H ×8 at 0.2201 0.2097 0.0111; neighbours 1 O at 0.98 Å
H ×8 at 0.3173 0.1212 0.0874; neighbours 1 O at 0.98 Å
H ×8 at 0.3128 0.1545 0.5270; neighbours 1 O at 0.98 Å
H ×8 at 0.2867 0.1449 0.4061; neighbours 1 O at 0.97 Å
S ×4 at 0.3139 0.0000 0.2500
O ×4 at 0.9992 0.9992 0.6250; neighbours 2 H at 0.98 Å, 2 Na at 2.38 Å
O ×8 at 0.5122 0.3124 0.1963; neighbours 2 H at 0.97 Å, 2 Na at 2.36–2.51 Å
O ×8 at 0.3788 0.0350 0.6253; neighbours 2 H at 0.98 Å, 1 Na at 2.37 Å
O ×8 at 0.3184 0.1717 0.0194; neighbours 2 H at 0.98 Å, 1 Na at 2.41 Å
O ×8 at 0.2601 0.2001 0.4689; neighbours 2 H at 0.97 Å, 1 Na at 2.44 Å
Volume 270.6 Å³ per formula unit, formation energy -3337 kJ/mol

---

NaH2S2O4
Space group C2 (No. 5), 36 atoms in the conventional cell
Cell: a = 14.375 Å, b = 6.281 Å, c = 5.376 Å, β = 105.73 °
Na ×4 at 0.2711 0.4169 0.0200; neighbours 6 O at 2.33–2.43 Å
H ×4 at 0.0849 0.5632 0.7563; neighbours 1 O at 0.97 Å
H ×4 at 0.0966 0.5745 0.0519; neighbours 1 O at 0.97 Å
S ×4 at 0.0231 0.0020 0.3385; neighbours 2 S at 2.02–2.11 Å
S ×4 at 0.1329 0.2352 0.4159; neighbours 3 O at 1.45 Å, 1 S at 2.11 Å
O ×4 at 0.0874 0.4434 0.3838; neighbours 1 S at 1.45 Å
O ×4 at 0.1800 0.1844 0.2161; neighbours 1 S at 1.45 Å, 2 Na at 2.33–2.39 Å
O ×4 at 0.1922 0.1954 0.6760; neighbours 1 S at 1.45 Å, 2 Na at 2.35 Å
O ×4 at 0.1232 0.6256 0.9157; neighbours 2 H at 0.97 Å, 2 Na at 2.34–2.43 Å
Volume 116.8 Å³ per formula unit, formation energy -1184 kJ/mol

---

Na2H10SO5
Space group Cmcm (No. 63), 72 atoms in the conventional cell
Cell: a = 6.407 Å, b = 12.460 Å, c = 8.612 Å
Na ×4 at 0.0000 0.0000 0.0000; neighbours 6 O at 2.34–2.43 Å
Na ×4 at 0.0000 0.4559 0.7500; neighbours 4 O at 2.37 Å, 1 S at 2.87 Å
H ×16 at 0.8124 0.1834 0.3795; neighbours 1 O at 0.98 Å
H ×16 at 0.1731 0.3521 0.0202; neighbours 1 O at 0.98 Å
H ×8 at 0.8775 0.1363 0.7500; neighbours 1 O at 0.97 Å
S ×4 at 0.0000 0.3135 0.2500; neighbours 1 Na at 2.87 Å
O ×16 at 0.2406 0.3782 0.9257; neighbours 2 H at 0.98 Å, 2 Na at 2.34–2.37 Å
O ×4 at 0.0000 0.0902 0.7500; neighbours 2 H at 0.97 Å, 2 Na at 2.43 Å
Volume 171.9 Å³ per formula unit, formation energy -2033 kJ/mol

---

NaH3SO5
Space group Cc (No. 9), 40 atoms in the conventional cell
Cell: a = 7.752 Å, b = 7.697 Å, c = 7.952 Å, β = 117.57 °
Na ×4 at 0.4818 0.9732 0.5064; neighbours 6 O at 2.32–2.44 Å
H ×4 at 0.3255 0.1986 0.2190; neighbours 1 O at 0.97 Å
H ×4 at 0.5377 0.2591 0.3027; neighbours 1 O at 0.97 Å
H ×4 at 0.8642 0.9613 0.0041; neighbours 1 O at 0.99 Å
S ×4 at 0.4993 0.6198 0.2554; neighbours 4 O at 1.45–1.58 Å
O ×4 at 0.1413 0.9834 0.3455; neighbours 1 S at 1.45 Å, 1 Na at 2.34 Å
O ×4 at 0.4113 0.6815 0.3711; neighbours 1 S at 1.45 Å, 1 Na at 2.44 Å
O ×4 at 0.8216 0.0332 0.0820; neighbours 1 H at 0.99 Å, 1 S at 1.58 Å, 1 Na at 2.42 Å
O ×4 at 0.5709 0.7590 0.1826; neighbours 1 S at 1.45 Å, 1 Na at 2.41 Å
O ×4 at 0.4565 0.1563 0.2581; neighbours 2 H at 0.97 Å, 2 Na at 2.32–2.36 Å
Volume 105.1 Å³ per formula unit, formation energy -1489 kJ/mol